Relaxed crystal structure (calculated, ±0.7 kcal/mol per atom)

### Na2InCPO7
Space group P2_1/m (No. 11), 24 atoms in the conventional cell
Cell: a = 5.183 Å, b = 6.691 Å, c = 9.045 Å, β = 90.59 °
Na ×4 at 0.2304 0.0032 0.2867
In ×2 at 0.7812 0.7500 0.1346
P ×2 at 0.7172 0.2500 0.0783
C ×2 at 0.7192 0.7500 0.4208
O ×2 at 0.3241 0.2500 0.4441
O ×2 at 0.9481 0.7500 0.3646
O ×2 at 0.5302 0.7500 0.3220
O ×4 at 0.8128 0.4348 0.1609
O ×2 at 0.1808 0.7500 0.0813
O ×2 at 0.4173 0.2500 0.0691
Volume 156.8 Å³ per formula unit, formation energy -606 kcal/mol